Crystal structures (calculated, ±0.7 kcal/mol per atom)

KBeLuF6
Space group P2_1/m (No. 11), 18 atoms in the conventional cell
Cell: a = 6.255 Å, b = 5.705 Å, c = 6.869 Å, β = 112.96 °
K ×2 at 0.4302 0.7500 0.2933
Lu ×2 at 0.1130 0.7500 0.6786
Be ×2 at 0.7330 0.7500 0.9634
F ×4 at 0.7292 0.5328 0.0964
F ×2 at 0.9485 0.7500 0.9122
F ×4 at 0.8221 0.5016 0.5377
F ×2 at 0.5103 0.7500 0.7568
Volume 112.8 Å³ per formula unit, formation energy -807 kcal/mol

K3NaBe2F8
Space group P-3m1 (No. 164), 14 atoms in the conventional cell
Cell: a = 5.546 Å, c = 7.105 Å
K ×2 at 0.3333 0.6667 0.6639
K ×1 at 0.0000 0.0000 0.0000
Na ×1 at 0.0000 0.0000 0.5000
Be ×2 at 0.3333 0.6667 0.2256
F ×2 at 0.3333 0.6667 0.0142
F ×6 at 0.1830 0.8170 0.3091
Volume 189.3 Å³ per formula unit, formation energy -1081 kcal/mol

K2Be3Ni2F12
Space group P2_13 (No. 198), 76 atoms in the conventional cell
Cell: a = 9.826 Å
K ×4 at 0.5466 0.5466 0.5466
K ×4 at 0.3132 0.3132 0.3132
Be ×12 at 0.5230 0.7107 0.8776
Ni ×4 at 0.8351 0.8351 0.8351
Ni ×4 at 0.1008 0.1008 0.1008
F ×12 at 0.5074 0.5639 0.8260
F ×12 at 0.7626 0.9896 0.9437
F ×12 at 0.5457 0.3071 0.7266
F ×12 at 0.6720 0.7426 0.9063
Volume 237.2 Å³ per formula unit, formation energy -1354 kcal/mol

K2Be2NiO6F8
Space group P2_1/c (No. 14), 38 atoms in the conventional cell
Cell: a = 6.584 Å, b = 11.311 Å, c = 7.633 Å, β = 115.17 °
K ×4 at 0.3443 0.8462 0.5483
Be ×4 at 0.2624 0.1267 0.6094
Ni ×2 at 0.0000 0.5000 0.5000
O ×4 at 0.0351 0.6011 0.3238
O ×4 at 0.9585 0.6291 0.6277
O ×4 at 0.2941 0.4578 0.5951
F ×4 at 0.4932 0.1829 0.7061
F ×4 at 0.0658 0.2127 0.5597
F ×4 at 0.2411 0.0190 0.7270
F ×4 at 0.2549 0.0693 0.4102
Volume 257.2 Å³ per formula unit, formation energy -564 kcal/mol

K2Be2ZnO6F8
Space group P1 (No. 1), 38 atoms in the conventional cell
Cell: a = 5.481 Å, b = 8.001 Å, c = 12.291 Å, α = 92.90 °, β = 93.19 °, γ = 90.52 °
K ×1 at 0.8243 0.0165 0.6675
K ×1 at 0.9617 0.9769 0.3011
K ×1 at 0.1389 0.5150 0.2308
K ×1 at 0.8708 0.5279 0.8490
Be ×1 at 0.5905 0.7384 0.3922
Be ×1 at 0.3361 0.2629 0.7038
Be ×1 at 0.3792 0.7698 0.7950
Be ×1 at 0.7219 0.2996 0.1062
Zn ×1 at 0.3548 0.6507 0.5938
Zn ×1 at 0.4075 0.1778 0.9073
O ×1 at 0.3250 0.2264 0.3746
O ×1 at 0.8291 0.3708 0.5878
O ×1 at 0.9492 0.9013 0.9111
O ×1 at 0.4554 0.7223 0.1051
O ×1 at 0.6117 0.8293 0.1091
O ×1 at 0.2843 0.3968 0.9978
O ×1 at 0.1940 0.8619 0.5023
O ×1 at 0.5380 0.1918 0.3772
O ×1 at 0.9138 0.3698 0.4945
O ×1 at 0.0212 0.5011 0.4685
O ×1 at 0.1744 0.0386 0.0360
O ×1 at 0.0382 0.9128 0.0076
F ×1 at 0.3486 0.7930 0.3346
F ×1 at 0.5803 0.2653 0.7792
F ×1 at 0.5916 0.7346 0.7128
F ×1 at 0.4662 0.3291 0.1477
F ×1 at 0.8263 0.4525 0.0539
F ×1 at 0.3657 0.6350 0.8730
F ×1 at 0.3177 0.1144 0.6257
F ×1 at 0.6958 0.8762 0.4736
F ×1 at 0.5148 0.5865 0.4657
F ×1 at 0.3055 0.4302 0.6488
F ×1 at 0.4190 0.9462 0.8476
F ×1 at 0.6816 0.1585 0.0077
F ×1 at 0.7760 0.6822 0.3122
F ×1 at 0.1442 0.2451 0.7955
F ×1 at 0.1514 0.7587 0.7090
F ×1 at 0.8953 0.2338 0.1946
Volume 268.7 Å³ per formula unit, formation energy -855 kcal/mol

K2Be2PbF8
Space group R-3m (No. 166), 39 atoms in the conventional cell
Cell: a = 5.375 Å, c = 20.324 Å
K ×6 at 0.6667 0.3333 0.5356
Be ×6 at 0.0000 0.0000 0.5970
Pb ×3 at 0.6667 0.3333 0.3333
F ×18 at 0.1570 0.8430 0.5717
F ×6 at 0.6667 0.3333 0.6610
Volume 169.5 Å³ per formula unit, formation energy -957 kcal/mol

KBe3ZnF9
Space group P-6c2 (No. 188), 28 atoms in the conventional cell
Cell: a = 6.540 Å, c = 9.597 Å
K ×2 at 0.3333 0.6667 0.0000
Be ×6 at 0.8865 0.2756 0.2500
Zn ×2 at 0.0000 0.0000 0.0000
F ×12 at 0.7422 0.9934 0.6181
F ×6 at 0.9094 0.5266 0.2500
Volume 177.7 Å³ per formula unit, formation energy -1080 kcal/mol

K2Be3Zn2F12
Space group P2_13 (No. 198), 76 atoms in the conventional cell
Cell: a = 9.891 Å
K ×4 at 0.5626 0.5626 0.5626
K ×4 at 0.7963 0.7963 0.7963
Be ×12 at 0.1270 0.9625 0.7705
Zn ×4 at 0.0836 0.0836 0.0836
Zn ×4 at 0.3484 0.3484 0.3484
F ×12 at 0.9181 0.1565 0.9960
F ×12 at 0.9250 0.3163 0.7427
F ×12 at 0.4764 0.9413 0.2034
F ×12 at 0.2585 0.9864 0.6909
Volume 241.9 Å³ per formula unit, formation energy -1408 kcal/mol